Relaxed crystal structures (calculated, machine-learned potential, ±0.05 eV/atom)

### NaGdH2S2O9
Space group P3_121 (No. 152), 45 atoms in the conventional cell
Cell: a = 6.851 Å, c = 12.682 Å
Na ×3 at 0.5277 0.0000 0.8333; neighbours 8 O at 2.38–2.88 Å
Gd ×3 at 0.4357 0.4357 0.0000; neighbours 9 O at 2.39–2.48 Å
H ×6 at 0.9526 0.0463 0.0421; neighbours 1 O at 0.96 Å
S ×6 at 0.4422 0.4558 0.7579; neighbours 4 O at 1.46–1.48 Å
O ×6 at 0.2419 0.4127 0.6974; neighbours 1 S at 1.47 Å, 1 Gd at 2.39 Å, 1 Na at 2.88 Å
O ×6 at 0.6204 0.4949 0.6827; neighbours 1 S at 1.46 Å, 1 Gd at 2.41 Å, 1 Na at 2.50 Å
O ×6 at 0.3854 0.2582 0.8258; neighbours 1 S at 1.48 Å, 1 Na at 2.41 Å, 1 Gd at 2.46 Å
O ×6 at 0.5131 0.6461 0.8314; neighbours 1 S at 1.47 Å, 1 Na at 2.38 Å, 1 Gd at 2.48 Å
O ×3 at 0.0839 0.0839 0.0000; neighbours 2 H at 0.96 Å, 1 Gd at 2.41 Å
Volume 171.8 Å³ per formula unit, formation energy -2.106 eV/atom

---

### GdHO2
Space group P2_1/m (No. 11), 8 atoms in the conventional cell
Cell: a = 4.322 Å, b = 3.693 Å, c = 6.054 Å, β = 108.66 °
Gd ×2 at 0.8326 0.7500 0.6908; neighbours 7 O at 2.29–2.48 Å
H ×2 at 0.4808 0.7500 0.0766; neighbours 1 O at 0.96 Å
O ×2 at 0.2652 0.7500 0.5486; neighbours 4 Gd at 2.29–2.32 Å
O ×2 at 0.2527 0.7500 0.0620; neighbours 1 H at 0.96 Å, 3 Gd at 2.39–2.48 Å
Volume 45.8 Å³ per formula unit, formation energy -2.861 eV/atom

---

### GdHSO5
Space group P2_1/c (No. 14), 32 atoms in the conventional cell
Cell: a = 4.394 Å, b = 12.201 Å, c = 6.890 Å, β = 111.28 °
Gd ×4 at 0.8352 0.9377 0.6980; neighbours 9 O at 2.32–2.70 Å
H ×4 at 0.2100 0.8448 0.4780; neighbours 1 O at 0.97 Å
S ×4 at 0.5900 0.6469 0.6105; neighbours 4 O at 1.45–1.50 Å
O ×4 at 0.2915 0.6659 0.4332; neighbours 1 S at 1.45 Å, 1 Gd at 2.43 Å
O ×4 at 0.8019 0.5684 0.5489; neighbours 1 S at 1.50 Å, 2 Gd at 2.47 Å
O ×4 at 0.7679 0.7492 0.6772; neighbours 1 S at 1.46 Å, 1 Gd at 2.32 Å
O ×4 at 0.5234 0.5975 0.7854; neighbours 1 S at 1.47 Å, 2 Gd at 2.54–2.70 Å
O ×4 at 0.2348 0.9162 0.5435; neighbours 1 H at 0.97 Å, 3 Gd at 2.37–2.47 Å
Volume 86.1 Å³ per formula unit, formation energy -2.367 eV/atom

---

### GdHSe
Space group P-6m2 (No. 187), 3 atoms in the conventional cell
Cell: a = 3.849 Å, c = 3.925 Å
Gd ×1 at 0.0000 0.0000 0.0000; neighbours 3 H at 2.22 Å, 6 Se at 2.96 Å
H ×1 at 0.3333 0.6667 0.0000; neighbours 3 Gd at 2.22 Å
Se ×1 at 0.6667 0.3333 0.5000; neighbours 6 Gd at 2.96 Å
Volume 50.3 Å³ per formula unit, formation energy -1.643 eV/atom

---

### GdYH4
Space group P4/mmm (No. 123), 6 atoms in the conventional cell
Cell: a = 3.677 Å, c = 5.210 Å
Gd ×1 at 0.5000 0.5000 0.0000; neighbours 8 H at 2.27 Å
Y ×1 at 0.0000 0.0000 0.5000; neighbours 8 H at 2.24 Å
H ×4 at 0.0000 0.5000 0.7452; neighbours 2 Y at 2.24 Å, 2 Gd at 2.27 Å
Volume 70.4 Å³ per formula unit, formation energy -0.749 eV/atom

---

### KGdHf4O12
Space group Cm (No. 8), 36 atoms in the conventional cell
Cell: a = 7.957 Å, b = 8.301 Å, c = 8.039 Å, β = 92.71 °
K ×2 at 0.5063 0.5000 0.5189; neighbours 12 O at 2.56–3.52 Å
Gd ×2 at 0.9991 0.5000 0.9850; neighbours 9 O at 2.40–2.60 Å
Hf ×4 at 0.2606 0.7323 0.7472; neighbours 6 O at 2.00–2.22 Å
Hf ×4 at 0.2413 0.7366 0.2509; neighbours 6 O at 1.99–2.22 Å
O ×4 at 0.0130 0.7407 0.7953; neighbours 2 Hf at 2.03 Å, 1 Gd at 2.52 Å, 1 K at 3.09 Å
O ×4 at 0.9862 0.2828 0.1921; neighbours 2 Hf at 2.06 Å, 1 Gd at 2.46 Å, 1 K at 3.52 Å
O ×2 at 0.7700 0.5000 0.7430; neighbours 2 Hf at 2.22 Å, 1 Gd at 2.60 Å, 1 K at 2.70 Å
O ×2 at 0.2461 0.5000 0.8092; neighbours 2 Hf at 2.00 Å, 1 Gd at 2.47 Å, 1 K at 3.19 Å
O ×2 at 0.2415 0.5000 0.1924; neighbours 2 Hf at 2.02 Å, 1 Gd at 2.49 Å, 1 K at 3.29 Å
O ×2 at 0.7046 0.5000 0.2780; neighbours 2 Hf at 2.22 Å, 1 K at 2.56 Å
O ×4 at 0.7641 0.3201 0.0025; neighbours 2 Hf at 2.13–2.18 Å, 1 Gd at 2.40 Å
O ×4 at 0.2586 0.7350 0.4986; neighbours 2 Hf at 1.99 Å, 2 K at 2.77–2.99 Å
Volume 265.2 Å³ per formula unit, formation energy -2.891 eV/atom

---

Isostructural GdM, M = Zn, Cd and Hg, Pm-3m (No. 221) (±0.05 eV per atom)

compound: GdZn, GdCd, GdHg
a (Å): 3.580, 3.732, 3.693
formation energy (eV per formula unit): -0.70, -0.72, -1.28

---

Relaxed crystal structure

### Gd2AgZn
Space group P4/mmm (No. 123), 4 atoms in the conventional cell
Cell: a = 3.599 Å, c = 7.222 Å
Gd ×2 at 0.0000 0.0000 0.7436; neighbours 4 Zn at 3.09 Å, 4 Ag at 3.15 Å, 6 Gd at 3.52–3.70 Å
Zn ×1 at 0.5000 0.5000 0.5000; neighbours 8 Gd at 3.09 Å
Ag ×1 at 0.5000 0.5000 0.0000; neighbours 8 Gd at 3.15 Å, 4 Ag at 3.60 Å
Volume 93.6 Å³ per formula unit, formation energy -1.23 eV per formula unit
Same arrangement of atoms: Yb2PdAg

---

Relaxed crystal structures (±5 kJ/mol per atom)

AgGdSe2
Space group I4_1md (No. 109), 16 atoms in the conventional cell
Cell: a = 5.682 Å, c = 12.088 Å
Gd ×4 at 0.0000 0.5000 0.2538
Ag ×4 at 0.5000 0.0000 0.2809
Se ×4 at 0.0000 0.5000 0.4903
Se ×4 at 0.0000 0.5000 0.0150
Volume 97.6 Å³ per formula unit, formation energy -530 kJ/mol
Same arrangement of atoms: AgTmS2, AgErS2, AgDySe2, AgHoSe2

---

Cu5Pb2U2Se6O30
Space group P-1 (No. 2), 45 atoms in the conventional cell
Cell: a = 5.094 Å, b = 10.125 Å, c = 11.989 Å, α = 90.06 °, β = 99.31 °, γ = 95.87 °
U ×2 at 0.2895 0.9068 0.2575
Cu ×1 at 0.5000 0.5000 0.5000
Cu ×2 at 0.0536 0.5765 0.6107
Cu ×2 at 0.8040 0.4298 0.0490
Pb ×2 at 0.6328 0.6896 0.7581
Se ×2 at 0.2086 0.1595 0.4810
Se ×2 at 0.3274 0.3816 0.7838
Se ×2 at 0.8351 0.1187 0.0516
O ×2 at 0.0038 0.1656 0.6924
O ×2 at 0.4147 0.0158 0.7856
O ×2 at 0.1436 0.1452 0.1394
O ×2 at 0.2655 0.1030 0.3552
O ×2 at 0.5073 0.8572 0.4335
O ×2 at 0.4091 0.7017 0.2142
O ×2 at 0.0673 0.8651 0.0759
O ×2 at 0.7381 0.6745 0.5562
O ×2 at 0.3478 0.4681 0.6609
O ×2 at 0.4654 0.5191 0.8715
O ×2 at 0.3231 0.7457 0.9308
O ×2 at 0.1699 0.5724 0.4655
O ×2 at 0.0717 0.4340 0.2487
O ×2 at 0.9295 0.5973 0.0255
O ×2 at 0.2750 0.7305 0.6665
Volume 606.9 Å³ per formula unit, formation energy -4737 kJ/mol

---

CoN6I3
Space group P1 (No. 1), 10 atoms in the conventional cell
Cell: a = 5.396 Å, b = 5.488 Å, c = 6.123 Å, α = 69.37 °, β = 64.80 °, γ = 62.88 °
Co ×1 at 0.0193 0.0391 0.9518
I ×1 at 0.4536 0.4519 0.5933
I ×1 at 0.3812 0.1968 0.1921
I ×1 at 0.7220 0.6975 0.9413
N ×1 at 0.7716 0.3191 0.1508
N ×1 at 0.2813 0.8888 0.1441
N ×1 at 0.2519 0.2218 0.6349
N ×1 at 0.1735 0.6614 0.8609
N ×1 at 0.6849 0.1750 0.8298
N ×1 at 0.7606 0.8486 0.2011
Volume 143.2 Å³ per formula unit, formation energy 1789 kJ/mol

---

Pr3Hg
Space group I4/mmm (No. 139), 8 atoms in the conventional cell
Cell: a = 4.772 Å, c = 9.978 Å
Pr ×4 at 0.5000 0.0000 0.7500
Pr ×2 at 0.0000 0.0000 0.5000
Hg ×2 at 0.5000 0.5000 0.5000
Volume 113.6 Å³ per formula unit, formation energy -99 kJ/mol
Same arrangement of atoms: TbCe3, Ce3Dy, Ce3Ho, Nd3Ti

---

KNa2TaF6
Space group P-1 (No. 2), 10 atoms in the conventional cell
Cell: a = 5.649 Å, b = 5.902 Å, c = 6.629 Å, α = 91.08 °, β = 114.83 °, γ = 116.17 °
K ×1 at 0.0000 0.5000 0.5000
Na ×2 at 0.5941 0.3529 0.8930
Ta ×1 at 0.0000 0.0000 0.0000
F ×2 at 0.9998 0.6815 0.8701
F ×2 at 0.9213 0.8303 0.2476
F ×2 at 0.4621 0.2891 0.1746
Volume 174.2 Å³ per formula unit, formation energy -2729 kJ/mol

---

Li3Mn4P6O24
Space group P1 (No. 1), 37 atoms in the conventional cell
Cell: a = 6.116 Å, b = 8.201 Å, c = 8.530 Å, α = 92.21 °, β = 106.73 °, γ = 104.89 °
Li ×1 at 0.7725 0.7269 0.3000
Li ×1 at 0.0255 0.5004 0.4963
Li ×1 at 0.2347 0.2718 0.7006
Mn ×1 at 0.3632 0.9434 0.6301
Mn ×1 at 0.8655 0.6234 0.9403
Mn ×1 at 0.1296 0.3739 0.0563
Mn ×1 at 0.6339 0.0582 0.3826
P ×1 at 0.2506 0.7106 0.2814
P ×1 at 0.8720 0.8539 0.6547
P ×1 at 0.3554 0.6419 0.8528
P ×1 at 0.6453 0.3534 0.1535
P ×1 at 0.1256 0.1507 0.3433
P ×1 at 0.7500 0.2922 0.7145
O ×1 at 0.0999 0.9968 0.6644
O ×1 at 0.6671 0.9474 0.5926
O ×1 at 0.0267 0.7403 0.1568
O ×1 at 0.4816 0.8342 0.2655
O ×1 at 0.3692 0.8218 0.8197
O ×1 at 0.2286 0.7329 0.4526
O ×1 at 0.8826 0.8151 0.8325
O ×1 at 0.8299 0.7069 0.5353
O ×1 at 0.2652 0.5268 0.2483
O ×1 at 0.1735 0.5888 0.9576
O ×1 at 0.5969 0.6438 0.9800
O ×1 at 0.2742 0.5123 0.7082
O ×1 at 0.7374 0.4846 0.2968
O ×1 at 0.4024 0.3444 0.0275
O ×1 at 0.8203 0.4007 0.0424
O ×1 at 0.7481 0.4791 0.7434
O ×1 at 0.1726 0.3019 0.4597
O ×1 at 0.0887 0.1824 0.1613
O ×1 at 0.7682 0.2615 0.5383
O ×1 at 0.6229 0.1707 0.1975
O ×1 at 0.5209 0.1798 0.7327
O ×1 at 0.9734 0.2597 0.8359
O ×1 at 0.3258 0.0582 0.3956
O ×1 at 0.9003 0.0093 0.3492
Volume 393.0 Å³ per formula unit, formation energy -8115 kJ/mol

---

Sr6FeTi3O14
Space group Cm (No. 8), 192 atoms in the conventional cell
Cell: a = 15.509 Å, b = 7.755 Å, c = 20.141 Å, β = 90.00 °
Sr: neighbours 9 to 12 O at 2.42–2.77 Å
Ti: neighbours 6 O at 1.91–2.01 Å
Fe: neighbours 6 O at 1.86–2.03 Å
O: neighbours 0 to 2 Fe at 1.86–2.03 Å, 4 to 5 Sr at 2.42–2.77 Å, 0 to 2 Ti at 1.91–2.01 Å
Volume 302.8 Å³ per formula unit, formation energy -7355 kJ/mol

---

Mg2WPb
Space group F-43m (No. 216), 16 atoms in the conventional cell
Cell: a = 6.809 Å
Mg ×4 at 0.5000 0.5000 0.5000
Mg ×4 at 0.7500 0.7500 0.7500
Pb ×4 at 0.0000 0.0000 0.0000
W ×4 at 0.2500 0.7500 0.7500
Volume 78.9 Å³ per formula unit, formation energy 295 kJ/mol
Same arrangement of atoms: ScAg2Tl, Ti2MnAl, V2NiSb, Ti2MnSn